## Polymorphs of MgNi4CeH4 (computed, from a machine-learned potential, ±7 meV/atom)

a) F-43m, 105.6 Å³ per formula unit, relative energy 152 meV/atom; a = 7.503 Å
   Ce (0.750, 0.250, 0.750): 4 H at 2.14 Å
   Mg (0.500, 0.500, 0.500): no near neighbours
   Ni (0.632, 0.132, 0.368): 3 H at 1.70 Å
   H (0.915, 0.915, 0.085): 3 Ni at 1.70 Å, 1 Ce at 2.14 Å
b) Pmn2_1, 100.8 Å³ per formula unit, relative energy 0 meV/atom; a = 5.045 Å, b = 5.435 Å, c = 7.353 Å
   Ce (0.000, 0.701, 0.490): 7 H at 2.35–2.52 Å
   Mg (0.000, 0.187, 0.713): 3 H at 2.14–2.15 Å
   Ni (0.000, 0.012, 0.090): 2 H at 1.63–1.65 Å
   Ni (0.000, 0.553, 0.112): 3 H at 1.64–1.71 Å
   Ni (0.255, 0.228, 0.366): 2 H at 1.63–1.69 Å
   H (0.000, 0.282, 0.994): 2 Ni at 1.63–1.71 Å, 1 Mg at 2.14 Å, 2 Ce at 2.52 Å
   H (0.000, 0.060, 0.311): 3 Ni at 1.63 Å, 1 Ce at 2.35 Å
   H (0.254, 0.493, 0.245): 2 Ni at 1.64–1.69 Å, 1 Mg at 2.15 Å, 2 Ce at 2.48 Å

---

## Polymorphs of MgNi4Fe2O8 (±2 kcal/mol)

a) Imm2, 156.2 Å³ per formula unit, relative energy 18.1 kcal/mol
   Mg: 4 O at 1.90–1.96 Å
   Fe: 4 O at 1.85–1.95 Å
   Ni: 5 to 6 O at 1.96–2.16 Å
   O: 1 Fe at 1.85–1.95 Å, 2 to 3 Ni at 1.96–2.16 Å, 0 to 1 Mg at 1.90–1.96 Å
b) R-3m, 149.2 Å³ per formula unit, relative energy 0.0 kcal/mol
   Mg: 6 O at 2.09 Å
   Fe: 4 O at 1.80–1.95 Å
   Ni: 6 O at 1.93–2.13 Å
   O: 1 Fe at 1.80–1.95 Å, 0 to 1 Mg at 2.09 Å, 3 Ni at 1.93–2.13 Å
c) I-4m2, 168.0 Å³ per formula unit, relative energy 98.0 kcal/mol
   Mg: 4 O at 1.95 Å
   Fe: 4 O at 1.90–1.96 Å
   Ni: 5 O at 2.02 Å
   O: 1 Fe at 1.90–1.96 Å, 2 to 3 Ni at 2.02 Å, 0 to 1 Mg at 1.95 Å

---

## Polymorphs of MgNi4O4F8 (±7 meV/atom)

a) P1, 207.2 Å³ per formula unit, relative energy 42 meV/atom; a = 3.931 Å, b = 7.649 Å, c = 7.738 Å, α = 117.1 °, β = 90.5 °, γ = 90.9 °
   Mg: 2 F at 1.97 Å, 4 O at 2.04–2.26 Å
   Ni: 5 F at 1.88–2.09 Å, 1 O at 1.98–2.25 Å
   O: 1 O at 1.32–1.36 Å, 1 Ni at 1.98–2.25 Å, 0 to 2 Mg at 2.04–2.26 Å
   F: 0 to 1 Mg at 1.97 Å, 2 to 3 Ni at 1.88–2.09 Å

b) P1, 208.0 Å³ per formula unit, relative energy 0 meV/atom; a = 3.974 Å, b = 7.087 Å, c = 8.077 Å, α = 66.2 °, β = 88.6 °, γ = 90.0 °
   Mg: 5 F at 1.92–2.00 Å, 1 O at 2.34 Å
   Ni: 4 to 5 F at 1.84–2.24 Å, 1 O at 1.93–2.02 Å
   O: 1 O at 1.33 Å, 1 Ni at 1.93–2.02 Å, 0 to 1 Mg at 2.34 Å
   F: 0 to 2 Mg at 1.92–2.00 Å, 1 to 3 Ni at 1.84–2.24 Å